# Crystal structures (calculated, ±1.2 kcal/mol per atom)

LiLaTi2O6
Space group Fm-3m (No. 225), 40 atoms in the conventional cell
Cell: a = 7.689 Å
Li ×4 at 0.5000 0.0000 0.0000
La ×4 at 0.0000 0.0000 0.0000
Ti ×8 at 0.2500 0.2500 0.7500
O ×24 at 0.0000 0.2500 0.7500
Volume 113.7 Å³ per formula unit, formation energy -749 kcal/mol
Same arrangement of atoms: BaCrNb2O6, BaMnNb2O6

LiSbP4O12
Space group P2_1 (No. 4), 36 atoms in the conventional cell
Cell: a = 5.369 Å, b = 13.781 Å, c = 7.199 Å, β = 99.64 °
Li ×2 at 0.7891 0.4488 0.6425
Sb ×2 at 0.4976 0.7604 0.1327
P ×2 at 0.9442 0.9058 0.9790
P ×2 at 0.9950 0.1106 0.8594
P ×2 at 0.8814 0.6431 0.5154
P ×2 at 0.8025 0.3116 0.3039
O ×2 at 0.9372 0.2354 0.4488
O ×2 at 0.9833 0.0925 0.6441
O ×2 at 0.9113 0.5756 0.6757
O ×2 at 0.0346 0.3490 0.2096
O ×2 at 0.9361 0.5086 0.0553
O ×2 at 0.7938 0.6778 0.0609
O ×2 at 0.8722 0.3635 0.8608
O ×2 at 0.6775 0.9117 0.0012
O ×2 at 0.7385 0.1401 0.8944
O ×2 at 0.6275 0.6771 0.4259
O ×2 at 0.7039 0.3893 0.4107
O ×2 at 0.6232 0.2582 0.1549
Volume 262.6 Å³ per formula unit, formation energy -945 kcal/mol

Mn3O5F
Space group P1 (No. 1), 18 atoms in the conventional cell
Cell: a = 5.300 Å, b = 5.316 Å, c = 6.954 Å, α = 72.36 °, β = 72.64 °, γ = 72.82 °
Mn ×1 at 0.6507 0.6680 0.8454
Mn ×1 at 0.3599 0.3174 0.6666
Mn ×1 at 0.6499 0.6575 0.3348
Mn ×1 at 0.3325 0.3304 0.1592
Mn ×1 at 0.0095 0.0245 0.5003
Mn ×1 at 0.9959 0.0053 0.9919
O ×1 at 0.3574 0.9740 0.3291
O ×1 at 0.5689 0.5626 0.6300
O ×1 at 0.2350 0.2336 0.9556
O ×1 at 0.1144 0.1134 0.6881
O ×1 at 0.7614 0.7658 0.0429
O ×1 at 0.4283 0.4329 0.3727
O ×1 at 0.9682 0.3601 0.3261
O ×1 at 0.6490 0.0263 0.6688
O ×1 at 0.3021 0.6927 0.0007
O ×1 at 0.6882 0.3093 0.0025
F ×1 at 0.0359 0.6399 0.6703
F ×1 at 0.8928 0.8861 0.3152
Volume 86.8 Å³ per formula unit, formation energy -408 kcal/mol

Li7Co3Mn2O12
Space group Cm (No. 8), 48 atoms in the conventional cell
Cell: a = 9.542 Å, b = 2.809 Å, c = 14.723 Å, β = 99.95 °
Li ×2 at 0.2378 0.0000 0.9013
Li ×2 at 0.2599 0.5000 0.7536
Li ×2 at 0.2542 0.0000 0.5918
Li ×2 at 0.2537 0.5000 0.4250
Li ×2 at 0.2474 0.0000 0.2468
Li ×2 at 0.2464 0.5000 0.0803
Li ×2 at 0.4989 0.0000 0.8288
Mn ×2 at 0.4925 0.5000 0.9949
Mn ×2 at 0.0003 0.0000 0.3345
Co ×2 at 0.0060 0.0000 0.6691
Co ×2 at 0.0009 0.5000 0.5008
Co ×2 at 0.0004 0.5000 0.1679
O ×2 at 0.3773 0.5000 0.8884
O ×2 at 0.3931 0.0000 0.7025
O ×2 at 0.3939 0.5000 0.5415
O ×2 at 0.3867 0.0000 0.3754
O ×2 at 0.3900 0.5000 0.2122
O ×2 at 0.3889 0.0000 0.0486
O ×2 at 0.1077 0.5000 0.9649
O ×2 at 0.1221 0.0000 0.7797
O ×2 at 0.1108 0.5000 0.6190
O ×2 at 0.1111 0.0000 0.4548
O ×2 at 0.1130 0.5000 0.2916
O ×2 at 0.1083 0.0000 0.1269
Volume 194.3 Å³ per formula unit, formation energy -1056 kcal/mol

MgRe3
Space group Fm-3m (No. 225), 16 atoms in the conventional cell
Cell: a = 6.182 Å
Mg ×4 at 0.5000 0.5000 0.5000
Re ×8 at 0.7500 0.7500 0.7500
Re ×4 at 0.5000 0.0000 0.5000
Volume 59.1 Å³ per formula unit, formation energy 28 kcal/mol
Same arrangement of atoms: LaYb3, Ta3Os, Na3Au, CaEu3

TaNb
Space group Cmmm (No. 65), 4 atoms in the conventional cell
Cell: a = 3.297 Å, b = 4.667 Å, c = 4.656 Å
Ta ×2 at 0.5000 0.0000 0.5000
Nb ×2 at 0.0000 0.0000 0.0000
Volume 35.8 Å³ per formula unit, formation energy 0 kcal/mol

Cs2NaNdBr6
Space group Fm-3m (No. 225), 40 atoms in the conventional cell
Cell: a = 11.333 Å
Cs ×8 at 0.2500 0.2500 0.2500
Na ×4 at 0.0000 0.0000 0.0000
Nd ×4 at 0.5000 0.5000 0.5000
Br ×24 at 0.7499 0.0000 0.0000
Volume 363.9 Å³ per formula unit, formation energy -485 kcal/mol
Same arrangement of atoms: Eu2YSbO6, Ba2HoSbO6, Cs2TlSbBr6, K2LiAlF6

FeMoHSeO7
Space group C2/c (No. 15), 88 atoms in the conventional cell
Cell: a = 19.702 Å, b = 5.446 Å, c = 13.273 Å, β = 131.90 °
Fe ×8 at 0.7695 0.8464 0.6276
Mo ×8 at 0.3960 0.6438 0.5878
H ×8 at 0.5319 0.2198 0.7336
Se ×8 at 0.8765 0.3506 0.8271
O ×4 at 0.5000 0.3267 0.7500
O ×8 at 0.4359 0.5712 0.5114
O ×4 at 0.5000 0.7991 0.7500
O ×8 at 0.3302 0.9026 0.5010
O ×8 at 0.3111 0.3905 0.5221
O ×8 at 0.8596 0.1276 0.7196
O ×8 at 0.8702 0.6098 0.7508
O ×8 at 0.7731 0.3316 0.7780
Volume 132.5 Å³ per formula unit, formation energy -383 kcal/mol

---

# Crystal structure (±0.05 eV/atom)

Li4Sm3Ge4
Space group Immm (No. 71), 22 atoms in the conventional cell
Cell: a = 4.345 Å, b = 6.751 Å, c = 14.445 Å
Li ×8; neighbours 1 Li at 2.57 Å, 4 Ge at 2.60–2.68 Å, 5 Sm at 3.07–3.53 Å
Sm ×2; neighbours 6 Ge at 3.03–3.08 Å, 8 Li at 3.53 Å, 6 Sm at 3.87–4.35 Å
Sm ×4; neighbours 6 Li at 3.07–3.14 Å, 8 Ge at 3.13–3.58 Å, 5 Sm at 3.77–4.35 Å
Ge ×4; neighbours 1 Ge at 2.52 Å, 2 Li at 2.61 Å, 6 Sm at 3.03–3.14 Å
Ge ×4; neighbours 6 Li at 2.60–2.68 Å, 5 Sm at 3.08–3.58 Å
Volume 211.9 Å³ per formula unit, formation energy -0.723 eV/atom